Relaxed crystal structure (computed, machine-learned potential, ±0.03 eV per atom)

Na4LaAlSi2SO12
Space group P1 (No. 1), 126 atoms in the conventional cell
Cell: a = 8.829 Å, b = 8.893 Å, c = 22.346 Å, α = 89.42 °, β = 89.82 °, γ = 63.08 °
Na: neighbours 5 to 8 O at 2.17–3.04 Å
La: neighbours 6 to 8 O at 2.26–3.28 Å
Al: neighbours 4 to 6 O at 1.72–2.18 Å
Si: neighbours 4 O at 1.60–1.66 Å
S: neighbours 4 O at 1.44–1.50 Å
O: neighbours 0 to 1 S at 1.44–1.50 Å, 0 to 1 Al at 1.72–2.18 Å, 0 to 2 La at 2.26–3.28 Å, 0 to 4 Na at 2.17–3.04 Å, 0 to 1 Si at 1.60–1.66 Å
Volume 260.7 Å³ per formula unit, formation energy -57.21 eV per formula unit